## Relaxed crystal structures (computed, ±0.7 kcal/mol per atom)

### Rb5Re3S7
Space group Cm (No. 8), 60 atoms in the conventional cell
Cell: a = 18.079 Å, b = 10.602 Å, c = 10.508 Å, β = 124.31 °
Rb ×2; neighbours 6 S at 3.10–3.32 Å
Rb ×4; neighbours 6 S at 3.17–3.46 Å
Rb ×2; neighbours 6 S at 3.17–3.50 Å
Rb ×2; neighbours 6 S at 3.17–3.93 Å
Rb ×4; neighbours 6 S at 3.18–3.55 Å
Rb ×2; neighbours 8 S at 3.17–3.66 Å
Rb ×4; neighbours 6 S at 3.10–3.77 Å
Re ×2; neighbours 5 S at 2.39–2.44 Å, 4 Re at 2.63 Å
Re ×4; neighbours 5 S at 2.41–2.43 Å, 4 Re at 2.62–2.65 Å
Re ×4; neighbours 5 S at 2.40–2.44 Å, 4 Re at 2.62–2.65 Å
Re ×2; neighbours 5 S at 2.40–2.44 Å, 4 Re at 2.63 Å
S ×2; neighbours 1 Re at 2.41 Å, 4 Rb at 3.10–3.32 Å
S ×4; neighbours 1 Re at 2.41 Å, 5 Rb at 3.17–3.62 Å
S ×4; neighbours 3 Re at 2.42 Å, 4 Rb at 3.37–3.55 Å
S ×2; neighbours 3 Re at 2.39–2.43 Å, 3 Rb at 3.17–3.36 Å
S ×2; neighbours 3 Re at 2.40–2.43 Å, 4 Rb at 3.17–3.93 Å
S ×2; neighbours 3 Re at 2.43 Å, 5 Rb at 3.46–3.77 Å
S ×4; neighbours 1 Re at 2.40 Å, 5 Rb at 3.16–3.66 Å
S ×4; neighbours 3 Re at 2.43 Å, 4 Rb at 3.36–3.56 Å
S ×2; neighbours 3 Re at 2.43 Å, 5 Rb at 3.52–3.67 Å
S ×2; neighbours 1 Re at 2.40 Å, 5 Rb at 3.10–3.21 Å
Volume 415.9 Å³ per formula unit, formation energy −344 kcal/mol

---

### Rb2Re3S6
Space group C2/c (No. 15), 88 atoms in the conventional cell
Cell: a = 16.826 Å, b = 9.743 Å, c = 11.936 Å, β = 91.46 °
Rb ×4; neighbours 10 S at 3.21–4.05 Å
Rb ×8; neighbours 9 S at 3.14–3.96 Å
Rb ×4; neighbours 8 S at 3.17–3.49 Å
Re ×8; neighbours 5 S at 2.40–2.49 Å, 4 Re at 2.61 Å
Re ×8; neighbours 5 S at 2.38–2.46 Å, 4 Re at 2.61–2.63 Å
Re ×8; neighbours 5 S at 2.38–2.46 Å, 4 Re at 2.61–2.63 Å
S ×8; neighbours 3 Re at 2.38–2.42 Å, 2 Rb at 3.17–3.96 Å
S ×8; neighbours 3 Re at 2.38–2.41 Å, 2 Rb at 3.21–3.26 Å
S ×8; neighbours 3 Re at 2.39–2.42 Å, 2 Rb at 3.14–3.22 Å
S ×8; neighbours 2 Re at 2.46 Å, 3 Rb at 3.20–3.25 Å
S ×8; neighbours 3 Re at 2.43 Å, 5 Rb at 3.47–4.05 Å
S ×8; neighbours 1 S at 2.13 Å, 1 Re at 2.49 Å, 4 Rb at 3.26–3.99 Å
Volume 244.5 Å³ per formula unit, formation energy −225 kcal/mol